## Lowest-energy products of mixtures of solids, 0 K (computed)

3 SnBr2 + 3 TcBr4 → Tc + 3 SnBr4 + 2 TcBr3
Formation energies (kJ/mol): SnBr2 -241.84; TcBr4 -208.96; Tc 0.00; SnBr4 -371.08; TcBr3 -166.85.
ΔE = 1×(0.00) + 3×(-371.08) + 2×(-166.85) − 3×(-241.84) − 3×(-208.96) ≈ -95 ± 50 kJ/mol

3 Ce2O3 + Au2O3 → 2 Au + 6 CeO2
Formation energies (kJ/mol): Ce2O3 -1810.0; Au2O3 -30.8; Au 0.0; CeO2 -1103.4.
ΔE = 2×(0.0) + 6×(-1103.4) − 3×(-1810.0) − 1×(-30.8) ≈ -1160 ± 40 kJ/mol

HoCl3 + Pb: no products of lower energy found


AcBr3 + Au: no products of lower energy found

Be3N2 + 4 NH3 → 3 BeH4N2
Formation energies (kJ/mol): Be3N2 -601.0; NH3 -118.9; BeH4N2 -407.6.
ΔE = 3×(-407.6) − 1×(-601.0) − 4×(-118.9) ≈ -146 ± 70 kJ/mol

AsCl3 + MgCl2: no products of lower energy found

ThBr4 + SnBr4: no products of lower energy found

YbF3 + CeF4: no products of lower energy found

BeCl2 + WCl6: no products of lower energy found

GdBr3 + HoBr3: no products of lower energy found

MoO2 + V2O5 → VO2 + VMoO5
Formation energies (kJ/mol): MoO2 -588.0; V2O5 -1569.9; VO2 -722.2; VMoO5 -1477.4.
ΔE = 1×(-722.2) + 1×(-1477.4) − 1×(-588.0) − 1×(-1569.9) ≈ -42 ± 16 kJ/mol